Relaxed crystal structures (calculated, machine-learned potential, ±0.03 eV/atom)

### Ba3InB3O9
Space group R-3 (No. 148), 96 atoms in the conventional cell
Cell: a = 12.685 Å, c = 9.352 Å
Ba ×18; neighbours 9 O at 2.67–2.91 Å
In ×3; neighbours 6 O at 2.14 Å
In ×3; neighbours 6 O at 2.19 Å
B ×18; neighbours 3 O at 1.37–1.39 Å
O ×18; neighbours 1 B at 1.39 Å, 1 In at 2.19 Å, 2 Ba at 2.69–2.86 Å
O ×18; neighbours 1 B at 1.37 Å, 4 Ba at 2.67–2.90 Å
O ×18; neighbours 1 B at 1.39 Å, 1 In at 2.14 Å, 3 Ba at 2.81–2.91 Å
Volume 217.2 Å³ per formula unit, formation energy -2.946 eV/atom
Same arrangement of atoms: Sr3ScB3O9

---

### NaNdCPO7
Space group P2_1 (No. 4), 22 atoms in the conventional cell
Cell: a = 4.968 Å, b = 7.032 Å, c = 9.524 Å, β = 91.17 °
Na ×2; neighbours 6 O at 2.28–2.97 Å
Nd ×2; neighbours 7 O at 2.25–2.68 Å
P ×2; neighbours 4 O at 1.52–1.56 Å
C ×2; neighbours 3 O at 1.26–1.29 Å
O ×2; neighbours 1 C at 1.29 Å, 1 Na at 2.39 Å
O ×2; neighbours 1 C at 1.26 Å, 1 Na at 2.48 Å, 1 Nd at 2.65 Å
O ×2; neighbours 1 C at 1.26 Å, 1 Na at 2.38 Å, 1 Nd at 2.54 Å
O ×2; neighbours 1 P at 1.52 Å, 1 Nd at 2.25 Å
O ×2; neighbours 1 P at 1.53 Å, 1 Na at 2.31 Å, 1 Nd at 2.32 Å
O ×2; neighbours 1 P at 1.56 Å, 2 Nd at 2.43–2.68 Å, 1 Na at 2.97 Å
O ×2; neighbours 1 P at 1.54 Å, 1 Na at 2.28 Å, 1 Nd at 2.29 Å
Volume 166.3 Å³ per formula unit, formation energy -2.377 eV/atom